# Relaxed crystal structure (computed, from a machine-learned potential, ±1.2 kcal/mol per atom)

Zn2TlSb2
Space group Fmm2 (No. 42), 40 atoms in the conventional cell
Cell: a = 10.949 Å, b = 12.533 Å, c = 7.464 Å
Tl ×8 at 0.7500 0.2500 0.2322
Zn ×8 at 0.0000 0.1515 0.3724
Zn ×8 at 0.8701 0.0000 0.8622
Sb ×8 at 0.0000 0.8416 0.0168
Sb ×8 at 0.8527 0.0000 0.5134
Volume 128.0 Å³ per formula unit, formation energy -3 kcal/mol

* * *

# Relaxed crystal structures

### LaCo2P2
Space group I4/mmm (No. 139), 10 atoms in the conventional cell
Cell: a = 3.816 Å, c = 10.873 Å
La ×2; neighbours 10 P at 3.12–3.87 Å, 8 Co at 3.32 Å, 4 La at 3.82 Å
Co ×4; neighbours 4 P at 2.23 Å, 4 Co at 2.70 Å, 4 La at 3.32 Å
P ×4; neighbours 4 Co at 2.23 Å, 5 La at 3.12–3.87 Å
Volume 79.2 Å³ per formula unit, formation energy -118 kcal/mol

---

### Pr2ZnSb3
Space group Cm (No. 8), 12 atoms in the conventional cell
Cell: a = 23.260 Å, b = 4.180 Å, c = 3.382 Å, β = 97.56 °
Pr ×2; neighbours 8 Sb at 3.29–3.42 Å, 5 Pr at 3.38–4.18 Å, 2 Zn at 3.89 Å
Pr ×2; neighbours 8 Sb at 3.26–3.42 Å, 5 Pr at 3.38–4.18 Å
Zn ×2; neighbours 4 Sb at 2.64–2.69 Å, 2 Pr at 3.89 Å
Sb ×2; neighbours 2 Zn at 2.69 Å, 4 Pr at 3.26 Å
Sb ×2; neighbours 2 Zn at 2.64 Å, 4 Pr at 3.29 Å
Sb ×2; neighbours 8 Pr at 3.33–3.42 Å
Volume 163.0 Å³ per formula unit, formation energy -106 kcal/mol

---

### NaMg14Cr
Space group Amm2 (No. 38), 32 atoms in the conventional cell
Cell: a = 10.241 Å, b = 6.406 Å, c = 11.026 Å
Na ×2; neighbours 10 Mg at 3.16–3.20 Å, 2 Cr at 3.20 Å
Mg ×2; neighbours 12 Mg at 3.13–3.21 Å
Mg ×2; neighbours 12 Mg at 3.15–3.20 Å
Mg ×4; neighbours 8 Mg at 3.11–3.24 Å, 2 Cr at 3.16–3.22 Å, 2 Na at 3.18–3.20 Å
Mg ×4; neighbours 12 Mg at 3.12–3.23 Å
Mg ×8; neighbours 1 Cr at 3.11 Å, 10 Mg at 3.13–3.27 Å, 1 Na at 3.16 Å
Mg ×4; neighbours 11 Mg at 3.12–3.21 Å, 1 Na at 3.20 Å
Mg ×4; neighbours 1 Cr at 3.08 Å, 11 Mg at 3.11–3.24 Å
Cr ×2; neighbours 10 Mg at 3.08–3.22 Å, 2 Na at 3.20 Å
Volume 361.7 Å³ per formula unit, formation energy 36 kcal/mol